Relaxed crystal structures (calculated, ±0.05 eV per atom)

### Sm3Pd4
Space group R-3 (No. 148), 42 atoms in the conventional cell
Cell: a = 13.343 Å, c = 5.707 Å
Sm ×18 at 0.8321 0.0422 0.7624
Pd ×3 at 0.3333 0.6667 0.6667
Pd ×3 at 0.3333 0.6667 0.1667
Pd ×18 at 0.0539 0.2728 0.7222
Volume 146.6 Å³ per formula unit, formation energy -6.22 eV per formula unit
Same arrangement of atoms: Tb3Pd4, Pu3Pd4, Ce3Pd4, Nd3Pd4

### Ho2CF2
Space group P-3m1 (No. 164), 5 atoms in the conventional cell
Cell: a = 3.629 Å, c = 6.274 Å
Ho ×2 at 0.3333 0.6667 0.7132
C ×1 at 0.0000 0.0000 0.5000
F ×2 at 0.6667 0.3333 0.8877
Volume 71.6 Å³ per formula unit, formation energy -13.21 eV per formula unit

### Li4Mn3Ti3Sn2O16
Space group Cm (No. 8), 56 atoms in the conventional cell
Cell: a = 10.487 Å, b = 5.840 Å, c = 9.659 Å, β = 92.04 °
Li ×2 at 0.3430 0.0000 0.1029
Li ×2 at 0.0038 0.0000 0.0107
Li ×2 at 0.4909 0.5000 0.5075
Li ×2 at 0.1692 0.5000 0.6007
Ti ×2 at 0.3315 0.5000 0.2797
Ti ×4 at 0.4131 0.7532 0.7850
Mn ×2 at 0.1690 0.0000 0.7884
Mn ×4 at 0.0855 0.2541 0.2891
Sn ×2 at 0.3274 0.0000 0.5080
Sn ×2 at 0.1657 0.5000 0.0099
O ×4 at 0.4058 0.7417 0.4000
O ×2 at 0.4812 0.0000 0.6652
O ×2 at 0.3496 0.0000 0.8954
O ×2 at 0.4886 0.5000 0.6924
O ×2 at 0.0008 0.0000 0.1971
O ×4 at 0.2686 0.7672 0.6562
O ×2 at 0.3347 0.5000 0.8951
O ×2 at 0.1524 0.0000 0.4059
O ×4 at 0.2534 0.2796 0.1543
O ×2 at 0.1697 0.5000 0.3882
O ×4 at 0.0725 0.2496 0.9050
O ×2 at 0.0253 0.5000 0.1660
Volume 295.6 Å³ per formula unit, formation energy -70.24 eV per formula unit

### MgRu2O8
Space group P-1 (No. 2), 11 atoms in the conventional cell
Cell: a = 5.178 Å, b = 5.471 Å, c = 6.964 Å, α = 93.53 °, β = 98.22 °, γ = 117.59 °
Mg ×1 at 0.5000 0.0000 0.5000
Ru ×2 at 0.0705 0.3062 0.2542
O ×2 at 0.2748 0.2131 0.4267
O ×2 at 0.8488 0.3524 0.6648
O ×2 at 0.1848 0.3127 0.0380
O ×2 at 0.3009 0.9121 0.7447
Volume 171.2 Å³ per formula unit, formation energy -10.28 eV per formula unit

### Na3BiF6
Space group Fm-3m (No. 225), 40 atoms in the conventional cell
Cell: a = 8.782 Å
Na ×8 at 0.7500 0.2500 0.2500
Na ×4 at 0.0000 0.0000 0.5000
Bi ×4 at 0.5000 0.0000 0.5000
F ×24 at 0.2522 0.0000 0.0000
Volume 169.3 Å³ per formula unit, formation energy -25.13 eV per formula unit
Same arrangement of atoms: Na3TlI6, Li3TlF6, Na3YCl6, Li3AlF6

### Ho3Co2Si7
Space group Cmmm (No. 65), 24 atoms in the conventional cell
Cell: a = 3.974 Å, b = 24.215 Å, c = 4.008 Å
Ho ×4 at 0.5000 0.8163 0.0000
Ho ×2 at 0.0000 0.0000 0.5000
Co ×4 at 0.0000 0.8719 0.5000
Si ×4 at 0.5000 0.0877 0.5000
Si ×4 at 0.0000 0.7788 0.5000
Si ×4 at 0.0000 0.0876 0.0000
Si ×2 at 0.5000 0.0000 0.0000
Volume 192.8 Å³ per formula unit, formation energy -8.13 eV per formula unit